# Crystal structure (calculated, from a machine-learned potential, ±0.03 eV/atom)

### NaLi2AsO4
Space group Pmn2_1 (No. 31), 16 atoms in the conventional cell
Cell: a = 6.964 Å, b = 5.171 Å, c = 5.010 Å
Na ×2 at 0.5000 0.2863 0.5228; neighbours 6 O at 2.25–2.96 Å
Li ×4 at 0.2498 0.8214 0.5082; neighbours 4 O at 1.94–2.02 Å
As ×2 at 0.0000 0.3104 0.4989; neighbours 4 O at 1.68 Å
O ×2 at 0.5000 0.3685 0.0627; neighbours 1 As at 1.69 Å, 2 Li at 2.02 Å, 2 Na at 2.34–2.74 Å
O ×2 at 0.5000 0.7302 0.6644; neighbours 1 As at 1.69 Å, 2 Li at 1.97 Å, 2 Na at 2.40–2.96 Å
O ×4 at 0.3024 0.8278 0.1275; neighbours 1 As at 1.68 Å, 2 Li at 1.94 Å, 1 Na at 2.25 Å
Volume 90.2 Å³ per formula unit, formation energy -2.145 eV/atom